## Relaxed crystal structures (calculated, ±1.2 kcal/mol per atom)

Mn2CuInTe4
Space group I4/mmm (No. 139), 16 atoms in the conventional cell
Cell: a = 5.831 Å, c = 11.571 Å
Mn ×4 at 0.5000 0.0000 0.2500; neighbours 6 Te at 2.89–2.92 Å
In ×2 at 0.0000 0.0000 0.5000; neighbours 6 Te at 2.92–3.00 Å
Cu ×2 at 0.0000 0.0000 0.0000; neighbours 6 Te at 2.78–2.92 Å
Te ×4 at 0.5000 0.0000 0.0000; neighbours 2 Mn at 2.89 Å, 2 In at 2.92 Å, 2 Cu at 2.92 Å
Te ×4 at 0.0000 0.0000 0.2405; neighbours 1 Cu at 2.78 Å, 4 Mn at 2.92 Å, 1 In at 3.00 Å
Volume 196.7 Å³ per formula unit, formation energy -66 kcal/mol

---

Cu3InN3
Space group Pm-3m (No. 221), 7 atoms in the conventional cell
Cell: a = 4.295 Å
In ×1 at 0.0000 0.0000 0.0000; neighbours 6 N at 2.15 Å
Cu ×3 at 0.5000 0.0000 0.5000; neighbours 4 N at 2.15 Å
N ×3 at 0.0000 0.5000 0.0000; neighbours 4 Cu at 2.15 Å, 2 In at 2.15 Å
Volume 79.2 Å³ per formula unit, formation energy 115 kcal/mol

---

Sr8Cu3In4N5
Space group Immm (No. 71), 40 atoms in the conventional cell
Cell: a = 3.807 Å, b = 12.385 Å, c = 18.802 Å
Sr ×8 at 0.5000 0.3521 0.2108; neighbours 3 N at 2.49–2.61 Å, 2 Cu at 3.21 Å, 8 Sr at 3.49–3.81 Å, 3 In at 3.56–3.96 Å
Sr ×8 at 0.0000 0.8468 0.9019; neighbours 3 N at 2.62–2.65 Å, 4 Cu at 3.22–3.26 Å, 4 Sr at 3.59–3.77 Å, 2 In at 3.61 Å
In ×4 at 0.5000 0.6490 0.0000; neighbours 4 In at 3.08 Å, 6 Sr at 3.61–3.96 Å
In ×4 at 0.0000 0.5000 0.9164; neighbours 5 In at 3.08–3.14 Å, 4 Sr at 3.56 Å
Cu ×4 at 0.0000 0.5000 0.6923; neighbours 2 N at 1.89 Å, 8 Sr at 3.21 Å
Cu ×2 at 0.5000 0.0000 0.0000; neighbours 2 N at 1.90 Å, 8 Sr at 3.26 Å
N ×8 at 0.0000 0.6524 0.6939; neighbours 1 Cu at 1.89 Å, 5 Sr at 2.49–2.62 Å
N ×2 at 0.0000 0.0000 0.0000; neighbours 2 Cu at 1.90 Å, 4 Sr at 2.65 Å
Volume 443.2 Å³ per formula unit, formation energy -260 kcal/mol

---

NdCuIn
Space group P-62m (No. 189), 9 atoms in the conventional cell
Cell: a = 7.358 Å, c = 4.171 Å
Nd ×3 at 0.0000 0.5840 0.0000; neighbours 5 Cu at 3.04–3.06 Å, 6 In at 3.25–3.38 Å, 6 Nd at 3.83–4.17 Å
In ×3 at 0.7542 0.7542 0.5000; neighbours 4 Cu at 2.76–2.83 Å, 2 In at 3.13 Å, 6 Nd at 3.25–3.38 Å
Cu ×2 at 0.3333 0.6667 0.5000; neighbours 3 In at 2.83 Å, 6 Nd at 3.04 Å
Cu ×1 at 0.0000 0.0000 0.0000; neighbours 6 In at 2.76 Å, 3 Nd at 3.06 Å
Volume 65.2 Å³ per formula unit, formation energy -35 kcal/mol

---

Nd2CuIn3
Space group Pmm2 (No. 25), 6 atoms in the conventional cell
Cell: a = 3.706 Å, b = 4.744 Å, c = 8.248 Å
Nd ×1 at 0.5000 0.5000 0.0104
Nd ×1 at 0.5000 0.0000 0.4940
In ×1 at 0.0000 0.0000 0.8362
In ×1 at 0.0000 0.0000 0.1809
In ×1 at 0.0000 0.5000 0.6497
Cu ×1 at 0.0000 0.5000 0.3288
Volume 145.0 Å³ per formula unit, formation energy -79 kcal/mol

NdCu6In6
Space group Immm (No. 71), 26 atoms in the conventional cell
Cell: a = 5.382 Å, b = 9.098 Å, c = 9.205 Å
Nd ×2 at 0.0000 0.0000 0.5000
In ×4 at 0.5000 0.1610 0.0000
In ×4 at 0.0000 0.0000 0.1557
In ×4 at 0.5000 0.0000 0.6870
Cu ×8 at 0.7500 0.7500 0.7500
Cu ×4 at 0.0000 0.7345 0.0000
Volume 225.4 Å³ per formula unit, formation energy -82 kcal/mol